Relaxed crystal structures (calculated, machine-learned potential, ±5 kJ/mol per atom)

Ba4Ti11O26
Space group C2/m (No. 12), 164 atoms in the conventional cell
Cell: a = 18.182 Å, b = 7.777 Å, c = 16.347 Å, β = 114.59 °
Ba ×8 at 0.6468 0.7428 0.5579
Ba ×4 at 0.1157 0.0000 0.9561
Ba ×4 at 0.1166 0.5000 0.9482
Ti ×4 at 0.0086 0.5000 0.6181
Ti ×4 at 0.0206 0.0000 0.6227
Ti ×4 at 0.8646 0.0000 0.6676
Ti ×4 at 0.8588 0.5000 0.6664
Ti ×4 at 0.7353 0.0000 0.7450
Ti ×8 at 0.0148 0.2498 0.7620
Ti ×8 at 0.8800 0.7419 0.8268
Ti ×8 at 0.7389 0.7358 0.8766
O ×2 at 0.0000 0.5000 0.5000
O ×2 at 0.0000 0.0000 0.5000
O ×4 at 0.8940 0.5000 0.5726
O ×4 at 0.8824 0.0000 0.5702
O ×4 at 0.7555 0.0000 0.6325
O ×4 at 0.7579 0.5000 0.6031
O ×4 at 0.6222 0.5000 0.6611
O ×4 at 0.6283 0.0000 0.6700
O ×8 at 0.0111 0.2536 0.6387
O ×8 at 0.8855 0.7500 0.7001
O ×8 at 0.7552 0.7592 0.7670
O ×4 at 0.0042 0.5000 0.7436
O ×4 at 0.9977 0.0000 0.7387
O ×4 at 0.8651 0.0000 0.8006
O ×4 at 0.8722 0.5000 0.7982
O ×4 at 0.7368 0.0000 0.8675
O ×4 at 0.7402 0.5000 0.8842
O ×8 at 0.1222 0.2432 0.8308
O ×8 at 0.9934 0.2462 0.8675
O ×8 at 0.8631 0.7421 0.9288
O ×4 at 0.7500 0.7500 0.0000
Volume 525.5 Å³ per formula unit, formation energy -13257 kJ/mol

Na2Al3HSi3NO12
Space group Pc (No. 7), 88 atoms in the conventional cell
Cell: a = 5.267 Å, b = 16.884 Å, c = 16.135 Å, β = 108.95 °
Na ×2 at 0.9341 0.3273 0.2560
Na ×2 at 0.9030 0.1820 0.7484
Na ×2 at 0.4228 0.6701 0.2477
Na ×2 at 0.4363 0.8227 0.7563
Al ×2 at 0.9221 0.5678 0.2477
Al ×2 at 0.9468 0.9303 0.7579
Al ×2 at 0.3121 0.7047 0.6060
Al ×2 at 0.6068 0.7943 0.3970
Al ×2 at 0.3520 0.2015 0.6036
Al ×2 at 0.6540 0.3048 0.4001
Si ×2 at 0.4931 0.5284 0.6406
Si ×2 at 0.5594 0.9758 0.3385
Si ×2 at 0.8633 0.6996 0.1115
Si ×2 at 0.1480 0.7945 0.8925
Si ×2 at 0.1017 0.6920 0.3931
Si ×2 at 0.8172 0.8057 0.6106
H ×2 at 0.3507 0.4994 0.5527
H ×2 at 0.5931 0.0088 0.4248
N ×2 at 0.8602 0.4531 0.1431
N ×2 at 0.1059 0.0688 0.8372
O ×2 at 0.9952 0.6223 0.1694
O ×2 at 0.1639 0.8727 0.8357
O ×2 at 0.5828 0.5395 0.2139
O ×2 at 0.6667 0.9654 0.7802
O ×2 at 0.2118 0.6853 0.4969
O ×2 at 0.7203 0.8128 0.5068
O ×2 at 0.7819 0.6807 0.0101
O ×2 at 0.2679 0.8128 0.9939
O ×2 at 0.6127 0.7279 0.1429
O ×2 at 0.8357 0.7662 0.8608
O ×2 at 0.0790 0.6046 0.3486
O ×2 at 0.8996 0.8917 0.6572
O ×2 at 0.2932 0.7480 0.3559
O ×2 at 0.0759 0.7467 0.6475
O ×2 at 0.0956 0.7678 0.1425
O ×2 at 0.3207 0.7272 0.8608
O ×2 at 0.8056 0.7323 0.3564
O ×2 at 0.5897 0.7672 0.6469
O ×2 at 0.4173 0.6142 0.6625
O ×2 at 0.6005 0.8833 0.3378
O ×2 at 0.6985 0.6066 0.8446
O ×2 at 0.5008 0.8877 0.1595
O ×2 at 0.0340 0.4662 0.2165
O ×2 at 0.1926 0.0202 0.7874
Volume 339.3 Å³ per formula unit, formation energy -5054 kJ/mol

ErNi4Al
Space group P-6m2 (No. 187), 6 atoms in the conventional cell
Cell: a = 5.007 Å, c = 3.856 Å
Er ×1 at 0.3333 0.6667 0.5000
Al ×1 at 0.6667 0.3333 0.5000
Ni ×1 at 0.0000 0.0000 0.5000
Ni ×3 at 0.3294 0.1647 0.0000
Volume 83.7 Å³ per formula unit, formation energy -260 kJ/mol

K2AgNbS2
Space group P1 (No. 1), 24 atoms in the conventional cell
Cell: a = 5.577 Å, b = 5.819 Å, c = 22.070 Å, α = 86.57 °, β = 89.58 °, γ = 89.14 °
K ×1 at 0.2891 0.0824 0.3917
K ×1 at 0.7922 0.5287 0.3913
K ×1 at 0.8015 0.9239 0.5778
K ×1 at 0.7989 0.5956 0.1080
K ×1 at 0.2495 0.4546 0.6136
K ×1 at 0.2965 0.1453 0.1078
K ×1 at 0.5918 0.9374 0.8957
K ×1 at 0.0735 0.4534 0.9045
Nb ×1 at 0.7849 0.9916 0.7334
Nb ×1 at 0.4452 0.2146 0.7520
Nb ×1 at 0.0441 0.8387 0.2497
Nb ×1 at 0.5444 0.8386 0.2497
Ag ×1 at 0.9161 0.4862 0.7627
Ag ×1 at 0.3397 0.7125 0.7694
Ag ×1 at 0.7955 0.3948 0.2496
Ag ×1 at 0.2933 0.2823 0.2497
S ×1 at 0.0799 0.0453 0.8153
S ×1 at 0.5646 0.4468 0.8411
S ×1 at 0.7937 0.0564 0.1709
S ×1 at 0.3763 0.9272 0.6701
S ×1 at 0.2988 0.6566 0.1710
S ×1 at 0.7460 0.3458 0.6680
S ×1 at 0.2949 0.6213 0.3284
S ×1 at 0.7896 0.0202 0.3285
Volume 178.7 Å³ per formula unit, formation energy -350 kJ/mol